## Polymorphs of VSO8 (calculated, ±7 meV/atom)

a) P2_1/c, 139.8 Å³ per formula unit, relative energy 0 meV/atom; a = 8.437 Å, b = 8.159 Å, c = 9.051 Å, β = 116.2 °
   V: 5 O at 1.59–2.15 Å
   S: 4 O at 1.42–1.52 Å
   O: 0 to 1 S at 1.42–1.52 Å, 0 to 1 V at 1.59–2.15 Å, 0 to 1 O at 1.18 Å

b) P2_1/c, 163.1 Å³ per formula unit, relative energy 238 meV/atom; a = 5.274 Å, b = 14.986 Å, c = 9.662 Å, β = 121.3 °
   V: 6 O at 1.59–2.26 Å
   S: 4 O at 1.44–1.49 Å
   O: 0 to 1 O at 1.31 Å, 0 to 1 V at 1.59–2.26 Å, 0 to 1 S at 1.44–1.49 Å

## Polymorphs of VSb2O5 (±1.2 kcal/mol)

1) Pnma, 115.3 Å³ per formula unit, relative energy 0.0 kcal/mol; a = 5.471 Å, b = 17.792 Å, c = 4.738 Å
   V (0.182, 0.250, 0.880): 5 O at 1.60–1.99 Å
   Sb (0.176, 0.589, 0.028): 3 O at 1.98–2.02 Å
   O (0.566, 0.678, 0.238): 2 V at 1.97 Å, 1 Sb at 2.02 Å
   O (0.638, 0.043, 0.657): 2 Sb at 1.98 Å
   O (0.667, 0.250, 0.282): 1 V at 1.60 Å
2) C2/c, 115.7 Å³ per formula unit, relative energy 0.1 kcal/mol; a = 17.897 Å, b = 4.742 Å, c = 5.470 Å, β = 94.7 °
   V (0.000, 0.369, 0.250): 5 O at 1.60–1.98 Å
   Sb (0.339, 0.222, 0.347): 3 O at 1.98–2.01 Å
   O (0.293, 0.906, 0.149): 2 Sb at 1.98 Å
   O (0.428, 0.994, 0.481): 2 V at 1.97 Å, 1 Sb at 2.01 Å
   O (0.500, 0.469, 0.750): 1 V at 1.60 Å

## Polymorphs of VSbO4 (±0.9 kcal/mol)

a) Cmmm, 65.0 Å³ per formula unit, energy above the lowest 3.1 kcal/mol; a = 6.413 Å, b = 6.554 Å, c = 3.095 Å
   V (0.500, 0.000, 0.000): 6 O at 2.00 Å
   Sb (0.000, 0.000, 0.500): 6 O at 1.93–2.01 Å
   O (0.000, 0.805, 0.000): 1 V at 2.00 Å, 2 Sb at 2.01 Å
   O (0.699, 0.000, 0.500): 1 Sb at 1.93 Å, 2 V at 2.00 Å

b) C2/m, 65.1 Å³ per formula unit, energy above the lowest 3.0 kcal/mol; a = 6.414 Å, b = 6.568 Å, c = 3.092 Å, β = 91.0 °
   V (0.000, 0.000, 0.000): 6 O at 1.97–2.04 Å
   Sb (0.500, 0.000, 0.500): 6 O at 1.94–2.01 Å
   O (0.198, 0.000, 0.493): 1 Sb at 1.94 Å, 2 V at 1.97–2.04 Å
   O (0.500, 0.805, 0.000): 1 V at 2.01 Å, 2 Sb at 2.01 Å

c) I4_1md, 65.0 Å³ per formula unit, energy above the lowest 0.0 kcal/mol; a = 6.487 Å, c = 6.180 Å
   V (0.500, 0.500, 0.493): 6 O at 1.96–2.05 Å
   Sb (0.000, 0.000, 0.506): 6 O at 1.95–2.00 Å
   O (0.000, 0.302, 0.994): 1 Sb at 1.95 Å, 2 V at 1.96–2.00 Å
   O (0.000, 0.692, 0.506): 2 Sb at 1.99 Å, 1 V at 2.05 Å

## Polymorphs of VSi2 (±0.5 kcal/mol)

A) P6_422, 37.9 Å³ per formula unit, energy above the lowest 0.0 kcal/mol; a = 4.551 Å, c = 6.335 Å
   V (0.000, 0.500, 0.333): 10 Si at 2.50–2.66 Å, 4 V at 3.10 Å
   Si (0.837, 0.675, 0.000): 5 Si at 2.47–2.66 Å, 5 V at 2.50–2.66 Å

B) P6_222, 37.9 Å³ per formula unit, energy above the lowest 0.0 kcal/mol; a = 4.551 Å, c = 6.336 Å
   V (0.000, 0.500, 0.167): 10 Si at 2.50–2.66 Å, 4 V at 3.10 Å
   Si (0.837, 0.675, 0.500): 5 Si at 2.47–2.66 Å, 5 V at 2.50–2.66 Å